Relaxed crystal structures (computed, from a machine-learned potential, ±1.2 kcal/mol per atom)

KH3PNO3
Space group P2_1/c (No. 14), 36 atoms in the conventional cell
Cell: a = 6.105 Å, b = 6.794 Å, c = 11.841 Å, β = 120.37 °
K ×4 at 0.0381 0.0113 0.7893
P ×4 at 0.3394 0.6598 0.0887
H ×4 at 0.4801 0.3356 0.1759
H ×4 at 0.3560 0.3459 0.0129
H ×4 at 0.1622 0.3467 0.0758
N ×4 at 0.3353 0.3960 0.0897
O ×4 at 0.2666 0.7161 0.1884
O ×4 at 0.6089 0.7064 0.1259
O ×4 at 0.1421 0.7052 0.9488
Volume 105.9 Å³ per formula unit, formation energy -330 kcal/mol

BaCoSe4O12
Space group P1 (No. 1), 18 atoms in the conventional cell
Cell: a = 5.119 Å, b = 5.354 Å, c = 10.244 Å, α = 83.81 °, β = 88.17 °, γ = 82.83 °
Ba ×1 at 0.6068 0.0109 0.5431
Co ×1 at 0.9995 0.7289 0.0102
Se ×1 at 0.4901 0.9263 0.2072
Se ×1 at 0.4165 0.1238 0.8720
Se ×1 at 0.0850 0.4037 0.2911
Se ×1 at 0.0041 0.5234 0.7080
O ×1 at 0.4474 0.2156 0.2632
O ×1 at 0.2381 0.2715 0.7005
O ×1 at 0.6878 0.0263 0.7970
O ×1 at 0.6793 0.9508 0.0753
O ×1 at 0.9330 0.5109 0.8654
O ×1 at 0.2048 0.8595 0.1689
O ×1 at 0.7516 0.4850 0.6230
O ×1 at 0.9695 0.1704 0.3794
O ×1 at 0.6215 0.7337 0.3273
O ×1 at 0.2641 0.8700 0.8932
O ×1 at 0.1215 0.7717 0.6353
O ×1 at 0.9794 0.4174 0.1399
Volume 276.9 Å³ per formula unit, formation energy -490 kcal/mol

Mg4Si3
Space group Cm (No. 8), 28 atoms in the conventional cell
Cell: a = 8.655 Å, b = 13.169 Å, c = 5.302 Å, β = 120.85 °
Mg ×2 at 0.4477 0.0000 0.4775
Mg ×4 at 0.3139 0.6215 0.6141
Mg ×4 at 0.1285 0.8144 0.2155
Mg ×4 at 0.3370 0.8588 0.8892
Mg ×2 at 0.4994 0.5000 0.3485
Si ×2 at 0.6183 0.5000 0.9514
Si ×2 at 0.6221 0.0000 0.1256
Si ×4 at 0.2423 0.6548 0.0390
Si ×4 at 0.9998 0.7217 0.5426
Volume 129.7 Å³ per formula unit, formation energy 6 kcal/mol

Zn2CuAs2O8
Space group P-1 (No. 2), 13 atoms in the conventional cell
Cell: a = 5.064 Å, b = 5.276 Å, c = 6.655 Å, α = 69.83 °, β = 86.67 °, γ = 67.85 °
Zn ×2 at 0.2302 0.2637 0.1855
Cu ×1 at 0.5000 0.5000 0.5000
As ×2 at 0.8651 0.8618 0.2762
O ×2 at 0.2656 0.2925 0.4938
O ×2 at 0.3655 0.7990 0.8451
O ×2 at 0.0906 0.3428 0.8784
O ×2 at 0.1838 0.8714 0.3336
Volume 154.0 Å³ per formula unit, formation energy -469 kcal/mol

PuMoBrO5
Space group P2_1/c (No. 14), 32 atoms in the conventional cell
Cell: a = 11.750 Å, b = 7.000 Å, c = 7.073 Å, β = 105.21 °
Pu ×4 at 0.2553 0.3963 0.6216
Mo ×4 at 0.3858 0.9361 0.6971
Br ×4 at 0.1087 0.3993 0.8859
O ×4 at 0.5332 0.8963 0.8261
O ×4 at 0.3121 0.1138 0.8163
O ×4 at 0.3771 0.0387 0.4718
O ×4 at 0.1322 0.5272 0.4765
O ×4 at 0.3172 0.7126 0.6649
Volume 140.3 Å³ per formula unit, formation energy -387 kcal/mol

SmPdSb
Space group P6_3/mmc (No. 194), 6 atoms in the conventional cell
Cell: a = 4.528 Å, c = 7.729 Å
Sm ×2 at 0.0000 0.0000 0.0000
Sb ×2 at 0.6667 0.3333 0.2500
Pd ×2 at 0.6667 0.3333 0.7500
Volume 68.6 Å³ per formula unit, formation energy -85 kcal/mol

CdBiClO2
Space group P2_1/m (No. 11), 10 atoms in the conventional cell
Cell: a = 6.013 Å, b = 4.131 Å, c = 7.535 Å, β = 101.05 °
Cd ×2 at 0.8391 0.7500 0.0947
Bi ×2 at 0.1925 0.2500 0.4050
Cl ×2 at 0.5428 0.2500 0.8170
O ×2 at 0.9899 0.2500 0.1471
O ×2 at 0.0444 0.7500 0.4081
Volume 91.9 Å³ per formula unit, formation energy -156 kcal/mol

MgMoW2Te2Se2S2
Space group P3m1 (No. 156), 10 atoms in the conventional cell
Cell: a = 3.308 Å, c = 22.332 Å
Mg ×1 at 0.3333 0.6667 0.8686
Te ×1 at 0.3333 0.6667 0.5586
Te ×1 at 0.3333 0.6667 0.7279
Mo ×1 at 0.3333 0.6667 0.3381
W ×1 at 0.0000 0.0000 0.0585
W ×1 at 0.0000 0.0000 0.6434
Se ×1 at 0.0000 0.0000 0.4122
Se ×1 at 0.0000 0.0000 0.2640
S ×1 at 0.3333 0.6667 0.9907
S ×1 at 0.3333 0.6667 0.1262
Volume 211.6 Å³ per formula unit, formation energy -107 kcal/mol